# Relaxed crystal structures (calculated, machine-learned potential, ±5 kJ/mol per atom)

Ca2Ni10H
Space group Cmm2 (No. 35), 26 atoms in the conventional cell
Cell: a = 4.881 Å, b = 8.706 Å, c = 7.832 Å
Ca ×2; neighbours 2 H at 2.45 Å, 18 Ni at 2.75–3.20 Å, 2 Ca at 3.92 Å
Ca ×2; neighbours 18 Ni at 2.81–3.15 Å, 2 Ca at 3.92 Å
Ni ×4; neighbours 1 H at 1.62 Å, 8 Ni at 2.40–2.70 Å, 3 Ca at 2.75–2.92 Å
Ni ×2; neighbours 1 H at 1.71 Å, 8 Ni at 2.43–2.51 Å, 4 Ca at 3.11–3.15 Å
Ni ×4; neighbours 8 Ni at 2.40–2.50 Å, 4 Ca at 3.15–3.19 Å
Ni ×4; neighbours 9 Ni at 2.40–2.90 Å, 3 Ca at 2.81–2.96 Å
Ni ×2; neighbours 1 H at 2.14 Å, 8 Ni at 2.43–2.50 Å, 4 Ca at 3.11–3.15 Å
Ni ×4; neighbours 8 Ni at 2.40–2.50 Å, 4 Ca at 3.14–3.20 Å
H ×2; neighbours 4 Ni at 1.62–2.14 Å, 2 Ca at 2.45 Å
Volume 166.4 Å³ per formula unit, formation energy -91 kJ/mol

HfFe2Sn
Space group Fm-3m (No. 225), 16 atoms in the conventional cell
Cell: a = 6.183 Å
Hf ×4; neighbours 8 Fe at 2.68 Å, 6 Sn at 3.09 Å, 12 Hf at 4.37 Å
Fe ×8; neighbours 4 Sn at 2.68 Å, 4 Hf at 2.68 Å, 6 Fe at 3.09 Å
Sn ×4; neighbours 8 Fe at 2.68 Å, 6 Hf at 3.09 Å
Volume 59.1 Å³ per formula unit, formation energy -114 kJ/mol

LiNbWO6
Space group R3 (No. 146), 27 atoms in the conventional cell
Cell: a = 5.150 Å, c = 13.578 Å
Li ×3; neighbours 6 O at 2.07–2.15 Å
Nb ×3; neighbours 6 O at 1.84–2.16 Å
W ×3; neighbours 6 O at 1.81–2.04 Å
O ×9; neighbours 1 Nb at 1.84 Å, 1 W at 2.04 Å, 1 Li at 2.15 Å
O ×9; neighbours 1 W at 1.81 Å, 1 Li at 2.07 Å, 1 Nb at 2.16 Å
Volume 103.9 Å³ per formula unit, formation energy -2180 kJ/mol

Mg7Si8O24
Space group Pnma (No. 62), 156 atoms in the conventional cell
Cell: a = 18.582 Å, b = 18.103 Å, c = 5.170 Å
Mg ×8; neighbours 6 O at 1.96–2.11 Å
Mg ×8; neighbours 6 O at 1.97–2.11 Å
Mg ×8; neighbours 5 O at 1.97–2.24 Å
Mg ×4; neighbours 6 O at 2.08–2.23 Å
Si ×8; neighbours 4 O at 1.61–1.64 Å
Si ×8; neighbours 4 O at 1.59–1.66 Å
Si ×8; neighbours 4 O at 1.58–1.67 Å
Si ×8; neighbours 4 O at 1.61–1.64 Å
O ×8; neighbours 1 Si at 1.63 Å, 3 Mg at 2.03–2.10 Å
O ×8; neighbours 1 Si at 1.61 Å, 3 Mg at 2.07–2.11 Å
O ×4; neighbours 2 Si at 1.62 Å
O ×4; neighbours 1 O at 1.58 Å, 3 Mg at 1.96–2.23 Å
O ×8; neighbours 1 Si at 1.59 Å, 2 Mg at 1.97–2.02 Å
O ×8; neighbours 2 Si at 1.64 Å
O ×8; neighbours 2 Si at 1.62–1.64 Å
O ×8; neighbours 1 Si at 1.61 Å, 3 Mg at 2.08–2.11 Å
O ×8; neighbours 1 Si at 1.62 Å, 3 Mg at 2.01–2.13 Å
O ×8; neighbours 1 Si at 1.58 Å, 2 Mg at 1.97–2.01 Å
O ×4; neighbours 2 Si at 1.62 Å
O ×4; neighbours 1 O at 1.58 Å, 3 Mg at 1.97–2.22 Å
O ×8; neighbours 2 Si at 1.64–1.67 Å, 1 Mg at 2.24 Å
O ×8; neighbours 2 Si at 1.61 Å
Volume 434.8 Å³ per formula unit, formation energy -11676 kJ/mol

PuTeSO7
Space group P2_1/c (No. 14), 40 atoms in the conventional cell
Cell: a = 7.459 Å, b = 13.514 Å, c = 5.483 Å, β = 109.27 °
Pu ×4; neighbours 9 O at 2.10–2.54 Å
Te ×4; neighbours 3 O at 1.85–1.89 Å
S ×4; neighbours 4 O at 1.45–1.51 Å
O ×4; neighbours 1 Te at 1.89 Å, 2 Pu at 2.41–2.46 Å
O ×4; neighbours 1 S at 1.51 Å, 2 Pu at 2.46–2.54 Å
O ×4; neighbours 1 Te at 1.88 Å, 2 Pu at 2.31–2.38 Å
O ×4; neighbours 1 S at 1.49 Å, 1 Pu at 2.54 Å
O ×4; neighbours 1 S at 1.45 Å
O ×4; neighbours 1 S at 1.46 Å, 1 Pu at 2.43 Å
O ×4; neighbours 1 Te at 1.85 Å, 1 Pu at 2.10 Å
Volume 130.4 Å³ per formula unit, formation energy -1992 kJ/mol

Na2LiAuF6
Space group Fm-3m (No. 225), 40 atoms in the conventional cell
Cell: a = 8.016 Å
Na ×8; neighbours 12 F at 2.83 Å
Li ×4; neighbours 6 F at 1.94 Å
Au ×4; neighbours 6 F at 2.06 Å
F ×24; neighbours 1 Li at 1.94 Å, 1 Au at 2.06 Å, 4 Na at 2.83 Å
Volume 128.8 Å³ per formula unit, formation energy -1996 kJ/mol

Rb2P3
Space group Fmmm (No. 69), 40 atoms in the conventional cell
Cell: a = 8.871 Å, b = 9.534 Å, c = 14.509 Å
Rb ×8; neighbours 8 P at 3.51–3.57 Å, 8 Rb at 4.26–4.77 Å
Rb ×8; neighbours 10 P at 3.42–3.50 Å, 8 Rb at 4.21–5.33 Å
P ×8; neighbours 2 P at 2.15 Å, 6 Rb at 3.43–3.57 Å
P ×16; neighbours 2 P at 2.15 Å, 6 Rb at 3.42–3.51 Å
Volume 153.4 Å³ per formula unit, formation energy -240 kJ/mol

Rb5Co2CeN12O24
Space group P2/c (No. 13), 88 atoms in the conventional cell
Cell: a = 10.667 Å, b = 11.325 Å, c = 14.945 Å, β = 134.25 °
Rb ×2; neighbours 12 O at 2.82–3.20 Å
Rb ×2; neighbours 12 O at 2.80–3.36 Å
Rb ×2; neighbours 10 O at 2.93–3.38 Å
Rb ×2; neighbours 6 O at 2.86–2.94 Å
Rb ×2; neighbours 12 O at 2.78–3.69 Å
Ce ×2; neighbours 8 O at 2.45–2.53 Å
Co ×2; neighbours 6 N at 1.93–2.19 Å
Co ×2; neighbours 4 N at 1.92–1.94 Å
N ×4; neighbours 2 O at 1.22–1.28 Å, 1 Co at 2.19 Å
N ×4; neighbours 2 O at 1.22–1.27 Å, 1 Co at 1.94 Å
N ×4; neighbours 2 O at 1.24 Å, 1 Co at 1.94 Å
N ×4; neighbours 2 O at 1.23 Å, 1 Co at 1.92 Å
N ×4; neighbours 2 O at 1.22–1.26 Å, 1 Co at 1.93 Å
N ×4; neighbours 2 O at 1.23–1.28 Å
O ×4; neighbours 1 N at 1.25 Å, 3 Rb at 2.89–3.20 Å
O ×4; neighbours 1 N at 1.23 Å, 3 Rb at 2.86–3.69 Å
O ×4; neighbours 1 N at 1.22 Å, 2 Rb at 3.08–3.13 Å
O ×4; neighbours 1 N at 1.27 Å, 1 Ce at 2.51 Å, 2 Rb at 2.87–3.58 Å
O ×4; neighbours 1 N at 1.28 Å, 1 Ce at 2.49 Å, 1 Rb at 3.20 Å
O ×4; neighbours 1 N at 1.26 Å, 1 Ce at 2.53 Å, 1 Rb at 2.80 Å
O ×4; neighbours 1 N at 1.22 Å, 3 Rb at 2.92–3.38 Å
O ×4; neighbours 1 N at 1.28 Å, 1 Ce at 2.45 Å, 1 Rb at 3.36 Å
O ×4; neighbours 1 N at 1.25 Å, 3 Rb at 2.86–3.02 Å
O ×4; neighbours 1 N at 1.23 Å, 2 Rb at 2.82–2.93 Å
O ×4; neighbours 1 N at 1.24 Å, 2 Rb at 2.78–3.00 Å
O ×4; neighbours 1 N at 1.22 Å, 3 Rb at 2.94–3.67 Å
Volume 646.6 Å³ per formula unit, formation energy -3518 kJ/mol

---

# Relaxed crystal structure (±0.7 kcal/mol per atom)

### CaNi2P2O10
Space group P1 (No. 1), 30 atoms in the conventional cell
Cell: a = 6.891 Å, b = 7.120 Å, c = 8.169 Å, α = 79.49 °, β = 65.49 °, γ = 61.42 °
Ca ×1 at 0.2533 0.4967 0.4964; neighbours 8 O at 2.41–2.54 Å
Ca ×1 at 0.4970 0.0025 0.0041; neighbours 8 O at 2.41–2.55 Å
Ni ×1 at 0.3894 0.7419 0.7430; neighbours 6 O at 1.96–2.25 Å
Ni ×1 at 0.8740 0.2563 0.2551; neighbours 6 O at 1.97–2.22 Å
Ni ×1 at 0.8719 0.2549 0.7466; neighbours 6 O at 1.86–2.17 Å
Ni ×1 at 0.8680 0.7387 0.2596; neighbours 6 O at 1.97–2.37 Å
P ×1 at 0.2915 0.9942 0.4151; neighbours 4 O at 1.52–1.56 Å
P ×1 at 0.4570 0.5062 0.0856; neighbours 4 O at 1.52–1.56 Å
P ×1 at 0.7103 0.0041 0.5866; neighbours 4 O at 1.52–1.56 Å
P ×1 at 0.0406 0.4961 0.9132; neighbours 4 O at 1.53–1.57 Å
O ×1 at 0.4930 0.9725 0.7161; neighbours 1 P at 1.53 Å, 1 Ni at 2.03 Å, 1 Ca at 2.41 Å
O ×1 at 0.9446 0.0127 0.0750; neighbours 1 O at 1.23 Å, 2 Ni at 2.22–2.37 Å
O ×1 at 0.1075 0.2988 0.0283; neighbours 1 P at 1.53 Å, 1 Ni at 1.97 Å, 1 Ca at 2.45 Å
O ×1 at 0.2129 0.5168 0.2060; neighbours 1 P at 1.53 Å, 1 Ni at 2.03 Å, 1 Ca at 2.47 Å
O ×1 at 0.8138 0.0371 0.7111; neighbours 1 P at 1.56 Å, 1 Ni at 1.87 Å, 1 Ca at 2.55 Å
O ×1 at 0.6405 0.2002 0.4714; neighbours 1 P at 1.52 Å, 1 Ni at 1.97 Å, 1 Ca at 2.44 Å
O ×1 at 0.8037 0.4924 0.4172; neighbours 1 O at 1.29 Å, 2 Ni at 2.08 Å
O ×1 at 0.0437 0.0100 0.9102; neighbours 1 O at 1.23 Å, 2 Ni at 2.17–2.25 Å
O ×1 at 0.7053 0.4939 0.5901; neighbours 1 O at 1.29 Å, 2 Ni at 2.07–2.10 Å
O ×1 at 0.2593 0.5251 0.7837; neighbours 1 P at 1.53 Å, 1 Ni at 2.05 Å, 1 Ca at 2.41 Å
O ×1 at 0.1671 0.0261 0.2882; neighbours 1 P at 1.53 Å, 1 Ni at 1.99 Å, 1 Ca at 2.45 Å
O ×1 at 0.5821 0.4762 0.2115; neighbours 1 P at 1.53 Å, 1 Ni at 2.00 Å, 1 Ca at 2.45 Å
O ×1 at 0.5385 0.9782 0.2956; neighbours 1 P at 1.53 Å, 1 Ni at 2.02 Å, 1 Ca at 2.48 Å
O ×1 at 0.8562 0.6977 0.0307; neighbours 1 P at 1.53 Å, 1 Ni at 1.98 Å, 1 Ca at 2.45 Å
O ×1 at 0.3117 0.7952 0.5279; neighbours 1 P at 1.52 Å, 1 Ni at 1.96 Å, 1 Ca at 2.42 Å
O ×1 at 0.5998 0.3070 0.9562; neighbours 1 P at 1.56 Å, 1 Ni at 1.87 Å, 1 Ca at 2.51 Å
O ×1 at 0.1521 0.1938 0.5431; neighbours 1 P at 1.56 Å, 1 Ni at 1.86 Å, 1 Ca at 2.49 Å
O ×1 at 0.4334 0.7058 0.9725; neighbours 1 P at 1.52 Å, 1 Ni at 1.97 Å, 1 Ca at 2.43 Å
O ×1 at 0.9349 0.4669 0.7884; neighbours 1 P at 1.57 Å, 1 Ni at 1.88 Å, 1 Ca at 2.54 Å
O ×1 at 0.8971 0.8019 0.4712; neighbours 1 P at 1.53 Å, 1 Ni at 1.97 Å, 1 Ca at 2.44 Å
Volume 160.1 Å³ per formula unit, formation energy -704 kcal/mol

---

# Relaxed crystal structures (±3 kJ/mol per atom)

Tl4CaNi4O12
Space group P1 (No. 1), 21 atoms in the conventional cell
Cell: a = 5.518 Å, b = 5.724 Å, c = 8.498 Å, α = 78.76 °, β = 82.56 °, γ = 79.80 °
Ca ×1 at 0.9484 0.8534 0.6435
Tl ×1 at 0.5013 0.6206 0.8229
Tl ×1 at 0.0038 0.9216 0.2090
Tl ×1 at 0.4733 0.4093 0.2339
Tl ×1 at 0.2044 0.1952 0.7638
Ni ×1 at 0.5249 0.0153 0.0233
Ni ×1 at 0.4806 0.9401 0.4641
Ni ×1 at 0.9134 0.4119 0.4364
Ni ×1 at 0.9785 0.5135 0.0087
O ×1 at 0.1756 0.1490 0.5224
O ×1 at 0.3232 0.3222 0.9667
O ×1 at 0.6647 0.2133 0.4289
O ×1 at 0.3523 0.6768 0.5845
O ×1 at 0.1379 0.8337 0.9141
O ×1 at 0.5961 0.0101 0.7991
O ×1 at 0.7816 0.2060 0.0789
O ×1 at 0.3703 0.0023 0.2387
O ×1 at 0.0884 0.5275 0.2285
O ×1 at 0.6467 0.6897 0.0645
O ×1 at 0.8993 0.4886 0.7845
O ×1 at 0.7853 0.7496 0.4337
Volume 257.8 Å³ per formula unit, formation energy -2077 kJ/mol

---

Ca2NiWO6
Space group C2/m (No. 12), 20 atoms in the conventional cell
Cell: a = 9.402 Å, b = 5.441 Å, c = 5.471 Å, β = 125.40 °
Ca ×4 at 0.7494 0.5000 0.2646
Ni ×2 at 0.5000 0.0000 0.0000
W ×2 at 0.0000 0.0000 0.5000
O ×4 at 0.7605 0.0000 0.1661
O ×8 at 0.5515 0.7445 0.3114
Volume 114.1 Å³ per formula unit, formation energy -2529 kJ/mol

---

Ca3Ni2W2O12
Space group P1 (No. 1), 19 atoms in the conventional cell
Cell: a = 5.345 Å, b = 5.401 Å, c = 7.442 Å, α = 89.36 °, β = 89.67 °, γ = 86.70 °
Ca ×1 at 0.9972 0.9587 0.7493
Ca ×1 at 0.5138 0.4567 0.7505
Ca ×1 at 0.0018 0.0404 0.2470
Ni ×1 at 0.0009 0.4973 0.9960
Ni ×1 at 0.5019 0.9955 0.5032
W ×1 at 0.4995 0.9893 0.0143
W ×1 at 0.0040 0.5026 0.4838
O ×1 at 0.9305 0.5001 0.2450
O ×1 at 0.5734 0.9703 0.2544
O ×1 at 0.0825 0.5082 0.7528
O ×1 at 0.4257 0.0255 0.7467
O ×1 at 0.2807 0.2759 0.0370
O ×1 at 0.1888 0.7875 0.4734
O ×1 at 0.7194 0.7144 0.9479
O ×1 at 0.7996 0.2283 0.5377
O ×1 at 0.7780 0.1955 0.9664
O ×1 at 0.7166 0.7201 0.5544
O ×1 at 0.2174 0.8006 0.0261
O ×1 at 0.2814 0.2797 0.4614
Volume 214.5 Å³ per formula unit, formation energy -4208 kJ/mol

---

# Crystal structures of Mg14CoNiO16 (±5 kcal/mol)

A) P4/mmm, 293.6 Å³ per formula unit, energy above the lowest 0.2 kcal/mol
   Mg: 6 O at 2.07–2.10 Å
   Co: 6 O at 2.09–2.12 Å
   Ni: 6 O at 2.09 Å
   O: 4 to 6 Mg at 2.07–2.10 Å, 0 to 2 Co at 2.09–2.12 Å, 0 to 2 Ni at 2.09 Å
B) Pmmm, 293.6 Å³ per formula unit, energy above the lowest 0.0 kcal/mol
   Mg: 6 O at 2.07–2.10 Å
   Co: 6 O at 2.09–2.12 Å
   Ni: 6 O at 2.08–2.10 Å
   O: 4 to 6 Mg at 2.07–2.10 Å, 0 to 2 Co at 2.09–2.12 Å, 0 to 2 Ni at 2.08–2.10 Å

---

# Crystal structures of Li4Co2NiMnO8 (±2 kcal/mol)

A) P2/m, 131.8 Å³ per formula unit, energy above the lowest 8.2 kcal/mol; a = 4.984 Å, b = 2.833 Å, c = 9.492 Å, β = 100.5 °
   Li: 6 O at 1.93–2.25 Å
   Mn: 6 O at 1.89–1.91 Å
   Co: 6 O at 1.87–1.99 Å
   Ni: 6 O at 2.02–2.06 Å
   O: 0 to 2 Mn at 1.89–1.91 Å, 1 to 2 Co at 1.87–1.99 Å, 3 Li at 1.93–2.25 Å, 0 to 2 Ni at 2.02–2.06 Å

B) Cm, 131.5 Å³ per formula unit, energy above the lowest 11.2 kcal/mol; a = 5.004 Å, b = 2.797 Å, c = 18.923 Å, β = 96.9 °
   Li: 6 O at 2.06–2.17 Å
   Mn: 6 O at 1.91–2.18 Å, 2 Mn at 2.80 Å
   Co: 6 O at 1.92–1.94 Å
   Ni: 6 O at 1.89–2.09 Å
   O: 0 to 3 Ni at 1.89–2.09 Å, 3 Li at 2.06–2.17 Å, 0 to 3 Mn at 1.91–2.18 Å, 0 to 3 Co at 1.92–1.94 Å

C) Cm, 131.3 Å³ per formula unit, energy above the lowest 0.0 kcal/mol; a = 9.519 Å, b = 2.827 Å, c = 9.903 Å, β = 99.9 °
   Li: 6 O at 1.96–2.30 Å
   Mn: 6 O at 1.83–1.95 Å
   Co: 6 O at 1.88–1.94 Å
   Ni: 6 O at 2.00–2.13 Å
   O: 0 to 3 Co at 1.88–1.94 Å, 3 Li at 1.96–2.30 Å, 0 to 2 Ni at 2.00–2.13 Å, 0 to 2 Mn at 1.83–1.95 Å

D) P2/m, 131.1 Å³ per formula unit, energy above the lowest 14.7 kcal/mol; a = 4.926 Å, b = 2.830 Å, c = 9.536 Å, β = 99.5 °
   Li: 6 O at 1.93–2.22 Å
   Mn: 6 O at 1.92–1.94 Å
   Co: 6 O at 1.92–1.94 Å
   Ni: 6 O at 1.97–2.03 Å
   O: 0 to 2 Mn at 1.92–1.94 Å, 1 to 2 Co at 1.92–1.94 Å, 3 Li at 1.93–2.22 Å, 0 to 2 Ni at 1.97–2.03 Å

---

# Crystal structures of Li10CoNi9O20 (±30 kJ/mol)

A) P2/m, 329.3 Å³ per formula unit, energy above the lowest 4.6 kJ/mol
   Li: 6 O at 2.03–2.30 Å
   Co: 6 O at 1.90–1.92 Å
   Ni: 6 O at 1.88–2.13 Å
   O: 0 to 2 Co at 1.90–1.92 Å, 3 Li at 2.03–2.30 Å, 1 to 3 Ni at 1.88–2.13 Å
B) P1, 329.2 Å³ per formula unit, energy above the lowest 0.0 kJ/mol
   Li: 6 O at 1.97–2.27 Å
   Co: 6 O at 1.90–1.94 Å
   Ni: 6 O at 1.87–2.10 Å
   O: 1 to 3 Ni at 1.87–2.10 Å, 3 Li at 1.97–2.27 Å, 0 to 2 Co at 1.90–1.94 Å

---

# Crystal structures of Li3CoNi3O8 (±2 kcal/mol)

1) Cc, 123.7 Å³ per formula unit, relative energy 20.0 kcal/mol; a = 5.651 Å, b = 9.602 Å, c = 9.126 Å, β = 92.1 °
   Li: 6 O at 1.91–2.28 Å
   Co: 6 O at 1.89–1.92 Å
   Ni: 6 O at 1.85–2.07 Å
   O: 2 to 3 Ni at 1.85–2.07 Å, 0 to 1 Co at 1.89–1.92 Å, 2 to 3 Li at 1.91–2.28 Å
2) P-1, 130.1 Å³ per formula unit, relative energy 0.0 kcal/mol; a = 5.608 Å, b = 5.610 Å, c = 14.170 Å, α = 89.2 °, β = 89.1 °, γ = 61.2 °
   Li: 6 O at 2.00–2.30 Å
   Co: 6 O at 1.88–1.92 Å
   Ni: 6 O at 1.85–2.08 Å
   O: 2 to 3 Ni at 1.85–2.08 Å, 2 to 3 Li at 2.00–2.30 Å, 0 to 1 Co at 1.88–1.92 Å
3) C2/m, 129.9 Å³ per formula unit, relative energy 4.7 kcal/mol; a = 9.743 Å, b = 5.630 Å, c = 5.802 Å, β = 125.3 °
   Li: 6 O at 2.00–2.19 Å
   Co: 6 O at 1.89 Å
   Ni: 6 O at 1.87–2.05 Å
   O: 2 to 3 Ni at 1.87–2.05 Å, 0 to 1 Co at 1.89 Å, 2 to 3 Li at 2.00–2.19 Å
4) Cmc2_1, 123.8 Å³ per formula unit, relative energy 19.1 kcal/mol; a = 5.513 Å, b = 9.848 Å, c = 9.121 Å
   Li: 6 O at 1.93–2.22 Å
   Co: 6 O at 1.90–1.93 Å
   Ni: 6 O at 1.86–2.09 Å
   O: 2 to 3 Ni at 1.86–2.09 Å, 0 to 1 Co at 1.90–1.93 Å, 2 to 3 Li at 1.93–2.22 Å